# Relaxed crystal structures (calculated, ±0.05 eV per atom)

Mg2CdH24Br6O12
Space group R-3 (No. 148), 135 atoms in the conventional cell
Cell: a = 10.252 Å, c = 18.111 Å
Mg ×6 at 0.3333 0.6667 0.3481; neighbours 6 O at 2.05 Å
Cd ×3 at 0.0000 0.0000 0.0000; neighbours 6 Br at 2.78 Å
H ×18 at 0.3625 0.8464 0.4634; neighbours 1 O at 0.97 Å
H ×18 at 0.4960 0.9452 0.4107; neighbours 1 O at 0.97 Å
H ×18 at 0.3353 0.4505 0.2602; neighbours 1 O at 0.97 Å
H ×18 at 0.1673 0.4119 0.2696; neighbours 1 O at 0.96 Å
Br ×18 at 0.5944 0.5078 0.2435; neighbours 1 Cd at 2.78 Å
O ×18 at 0.3992 0.8531 0.4132; neighbours 2 H at 0.97 Å, 1 Mg at 2.05 Å
O ×18 at 0.2694 0.4779 0.2855; neighbours 2 H at 0.96 Å, 1 Mg at 2.05 Å
Volume 549.5 Å³ per formula unit, formation energy -56.34 eV per formula unit

---

CdH4NBr3
Space group P2_1/c (No. 14), 36 atoms in the conventional cell
Cell: a = 4.120 Å, b = 15.399 Å, c = 9.438 Å, β = 90.34 °
Cd ×4 at 0.7448 0.5587 0.3384; neighbours 6 Br at 2.65–2.82 Å
H ×4 at 0.8803 0.2896 0.1267; neighbours 1 N at 1.03 Å
H ×4 at 0.5733 0.3606 0.1273; neighbours 1 N at 1.02 Å
H ×4 at 0.8687 0.3730 0.0102; neighbours 1 N at 1.02 Å
H ×4 at 0.3889 0.7084 0.0089; neighbours 1 N at 1.02 Å
Br ×4 at 0.7593 0.7142 0.2186; neighbours 1 Cd at 2.65 Å
Br ×4 at 0.2430 0.4962 0.1691; neighbours 2 Cd at 2.78 Å
Br ×4 at 0.7488 0.3969 0.4719; neighbours 3 Cd at 2.79–2.82 Å
N ×4 at 0.7345 0.3283 0.0643; neighbours 4 H at 1.02 Å
Volume 149.7 Å³ per formula unit, formation energy -6.60 eV per formula unit